Relaxed crystal structures (calculated, from a machine-learned potential, ±0.03 eV per atom)

Li7V3P8O29
Space group P1 (No. 1), 94 atoms in the conventional cell
Cell: a = 9.643 Å, b = 9.644 Å, c = 13.630 Å, α = 88.37 °, β = 88.20 °, γ = 60.15 °
Li: neighbours 4 O at 1.81–2.48 Å
V: neighbours 6 O at 1.75–2.03 Å
P: neighbours 4 O at 1.47–1.60 Å
O: neighbours 1 to 2 P at 1.47–1.60 Å, 0 to 3 Li at 1.81–2.48 Å, 0 to 1 V at 1.75–2.03 Å
Volume 549.4 Å³ per formula unit, formation energy -121.10 eV per formula unit

---

Li7V3P8O29
Space group P1 (No. 1), 94 atoms in the conventional cell
Cell: a = 9.584 Å, b = 9.627 Å, c = 13.584 Å, α = 87.47 °, β = 87.19 °, γ = 61.04 °
Li: neighbours 4 to 5 O at 1.79–2.34 Å
V: neighbours 6 O at 1.76–2.04 Å
P: neighbours 4 O at 1.47–1.60 Å
O: neighbours 1 to 2 P at 1.47–1.60 Å, 0 to 3 Li at 1.79–2.34 Å, 0 to 1 V at 1.76–2.04 Å
Volume 547.5 Å³ per formula unit, formation energy -120.88 eV per formula unit